# Relaxed crystal structures (calculated, machine-learned potential, ±0.03 eV per atom)

Pb4Ru4O13
Space group F-43m (No. 216), 84 atoms in the conventional cell
Cell: a = 10.185 Å
Ru ×16 at 0.1250 0.1250 0.8750; neighbours 6 O at 1.94–1.96 Å
Pb ×16 at 0.1227 0.8773 0.6227; neighbours 7 O at 2.25–2.55 Å
O ×24 at 0.2500 0.7500 0.0488; neighbours 2 Ru at 1.96 Å, 2 Pb at 2.53 Å
O ×24 at 0.0000 0.0000 0.1971; neighbours 2 Ru at 1.94 Å, 2 Pb at 2.55 Å
O ×4 at 0.2500 0.7500 0.7500; neighbours 4 Pb at 2.25 Å
Volume 264.1 Å³ per formula unit, formation energy -23.42 eV per formula unit

---

Li7CoMn4O12
Space group P-1 (No. 2), 24 atoms in the conventional cell
Cell: a = 2.881 Å, b = 6.339 Å, c = 11.728 Å, α = 102.91 °, β = 93.40 °, γ = 102.50 °
Li ×1 at 0.5000 0.0000 0.0000; neighbours 6 O at 2.03–2.07 Å
Li ×2 at 0.8601 0.6840 0.0848; neighbours 6 O at 2.07–2.18 Å
Li ×2 at 0.1520 0.3290 0.4229; neighbours 6 O at 2.01–2.45 Å
Li ×2 at 0.5610 0.0027 0.2373; neighbours 5 O at 1.94–2.10 Å
Mn ×2 at 0.8542 0.6728 0.3328; neighbours 6 O at 1.89–2.18 Å
Mn ×2 at 0.8047 0.6749 0.8402; neighbours 6 O at 1.78–2.01 Å
Co ×1 at 0.5000 0.0000 0.5000; neighbours 6 O at 1.92 Å
O ×2 at 0.3226 0.6626 0.9445; neighbours 2 Mn at 1.90 Å, 4 Li at 2.03–2.18 Å
O ×2 at 0.7275 0.3478 0.2775; neighbours 3 Mn at 1.96–1.99 Å, 3 Li at 2.07–2.45 Å
O ×2 at 0.0450 0.0286 0.1299; neighbours 1 Mn at 1.78 Å, 5 Li at 1.94–2.07 Å
O ×2 at 0.3177 0.6792 0.4568; neighbours 2 Mn at 1.90–2.18 Å, 1 Co at 1.93 Å, 3 Li at 2.01–2.11 Å
O ×2 at 0.0276 0.0074 0.6105; neighbours 2 Co at 1.92 Å, 1 Mn at 1.93 Å, 2 Li at 2.02–2.10 Å
O ×2 at 0.6160 0.3401 0.7899; neighbours 3 Mn at 1.89–2.16 Å, 3 Li at 2.07–2.10 Å
Volume 202.5 Å³ per formula unit, formation energy -50.17 eV per formula unit

---

BaCdGaF7
Space group C2/c (No. 15), 80 atoms in the conventional cell
Cell: a = 13.778 Å, b = 5.319 Å, c = 14.880 Å, β = 91.67 °
Ba ×8 at 0.1914 0.9630 0.6239; neighbours 12 F at 2.63–3.40 Å
Cd ×4 at 0.0000 0.4537 0.7500; neighbours 6 F at 2.16–2.35 Å
Cd ×4 at 0.0000 0.5000 0.5000; neighbours 6 F at 2.14–2.29 Å
Ga ×8 at 0.3773 0.5099 0.6248; neighbours 6 F at 1.86–1.93 Å
F ×8 at 0.4959 0.3866 0.3467; neighbours 1 Ga at 1.87 Å, 1 Cd at 2.31 Å, 1 Ba at 2.75 Å
F ×8 at 0.3384 0.2817 0.2220; neighbours 1 Ga at 1.91 Å, 2 Ba at 2.71–2.78 Å
F ×8 at 0.3640 0.8032 0.5494; neighbours 1 Ga at 1.93 Å, 1 Cd at 2.29 Å, 2 Ba at 2.79–3.02 Å
F ×8 at 0.2477 0.5522 0.0939; neighbours 1 Ga at 1.86 Å, 3 Ba at 2.73–3.40 Å
F ×8 at 0.0884 0.8420 0.9805; neighbours 1 Ga at 1.88 Å, 1 Cd at 2.21 Å, 1 Ba at 2.73 Å
F ×8 at 0.3772 0.7701 0.1996; neighbours 1 Ga at 1.86 Å, 1 Cd at 2.35 Å, 2 Ba at 3.08–3.11 Å
F ×8 at 0.4392 0.8965 0.3710; neighbours 2 Cd at 2.14–2.16 Å, 1 Ba at 2.63 Å
Volume 136.2 Å³ per formula unit, formation energy -32.17 eV per formula unit

# Relaxed crystal structures (±1.2 kcal/mol per atom)

Ca2MgC3O9
Space group P-1 (No. 2), 30 atoms in the conventional cell
Cell: a = 6.102 Å, b = 7.782 Å, c = 8.404 Å, α = 110.96 °, β = 103.19 °, γ = 106.77 °
Ca ×1 at 0.0000 0.5000 0.0000; neighbours 6 O at 2.34–2.42 Å
Ca ×2 at 0.3426 0.8434 0.6668; neighbours 7 O at 2.32–3.14 Å
Ca ×1 at 0.0000 0.0000 0.0000; neighbours 6 O at 2.29–2.31 Å
Mg ×2 at 0.6655 0.6629 0.3318; neighbours 6 O at 2.08–2.10 Å
C ×2 at 0.4979 0.2675 0.0023; neighbours 3 O at 1.28 Å
C ×2 at 0.8167 0.5775 0.6555; neighbours 3 O at 1.28 Å
C ×2 at 0.1583 0.9208 0.3447; neighbours 3 O at 1.28 Å
O ×2 at 0.6685 0.4455 0.0998; neighbours 1 C at 1.28 Å, 1 Mg at 2.08 Å, 1 Ca at 2.35 Å
O ×2 at 0.0055 0.7455 0.7545; neighbours 1 C at 1.28 Å, 2 Ca at 2.31–2.36 Å
O ×2 at 0.3309 0.0982 0.4478; neighbours 1 C at 1.29 Å, 1 Mg at 2.09 Å, 1 Ca at 2.40 Å
O ×2 at 0.7154 0.4808 0.7341; neighbours 1 C at 1.29 Å, 1 Mg at 2.10 Å, 1 Ca at 2.42 Å
O ×2 at 0.0464 0.8198 0.4148; neighbours 1 C at 1.28 Å, 1 Mg at 2.10 Å, 1 Ca at 2.36 Å
O ×2 at 0.4148 0.1626 0.0797; neighbours 1 C at 1.28 Å, 2 Ca at 2.29–2.32 Å
O ×2 at 0.8929 0.1564 0.8289; neighbours 1 C at 1.28 Å, 3 Ca at 2.29–3.14 Å
O ×2 at 0.2664 0.4956 0.5197; neighbours 1 C at 1.28 Å, 1 Mg at 2.10 Å, 1 Ca at 2.39 Å
O ×2 at 0.5879 0.8096 0.1736; neighbours 1 C at 1.28 Å, 1 Mg at 2.10 Å, 1 Ca at 2.40 Å
Volume 165.7 Å³ per formula unit, formation energy -850 kcal/mol

---

Re3Rh
Space group P6_3/mmc (No. 194), 8 atoms in the conventional cell
Cell: a = 5.496 Å, c = 4.363 Å
Re ×6 at 0.1621 0.3241 0.2500; neighbours 8 Re at 2.67–2.82 Å, 4 Rh at 2.72–2.75 Å
Rh ×2 at 0.3333 0.6667 0.7500; neighbours 12 Re at 2.72–2.75 Å
Volume 57.1 Å³ per formula unit, formation energy -15 kcal/mol

---

TmRuGe
Space group Pnma (No. 62), 12 atoms in the conventional cell
Cell: a = 6.906 Å, b = 4.321 Å, c = 7.194 Å
Tm ×4 at 0.4908 0.7500 0.8088; neighbours 6 Ru at 2.91–3.39 Å, 6 Ge at 2.99–3.28 Å, 6 Tm at 3.50–4.32 Å
Ge ×4 at 0.7953 0.7500 0.1073; neighbours 4 Ru at 2.51–2.56 Å, 6 Tm at 2.99–3.28 Å
Ru ×4 at 0.3438 0.2500 0.5628; neighbours 4 Ge at 2.51–2.56 Å, 6 Tm at 2.91–3.39 Å, 2 Ru at 3.18 Å
Volume 53.7 Å³ per formula unit, formation energy -54 kcal/mol

---

Yb3Ag2
Space group P4/mbm (No. 127), 10 atoms in the conventional cell
Cell: a = 8.116 Å, c = 4.197 Å
Yb ×4 at 0.3347 0.8347 0.5000; neighbours 6 Ag at 3.18 Å, 11 Yb at 3.69–4.28 Å
Yb ×2 at 0.0000 0.0000 0.0000; neighbours 4 Ag at 3.20 Å, 10 Yb at 3.69–4.20 Å
Ag ×4 at 0.8730 0.3730 0.0000; neighbours 1 Ag at 2.92 Å, 8 Yb at 3.18–3.20 Å
Volume 138.2 Å³ per formula unit, formation energy -28 kcal/mol

---

LiZnH2AsO5
Space group Pna2_1 (No. 33), 40 atoms in the conventional cell
Cell: a = 10.987 Å, b = 8.196 Å, c = 5.088 Å
Li ×4 at 0.8178 0.1721 0.2579; neighbours 4 O at 1.91–1.95 Å
Zn ×4 at 0.8780 0.3672 0.7567; neighbours 4 O at 1.93–1.97 Å
As ×4 at 0.8315 0.5808 0.2524; neighbours 4 O at 1.67 Å
H ×4 at 0.9802 0.9589 0.6071; neighbours 1 O at 0.97 Å
H ×4 at 0.9646 0.8311 0.8355; neighbours 1 O at 0.97 Å
O ×4 at 0.9828 0.0846 0.2652; neighbours 2 H at 0.97 Å, 1 Li at 1.95 Å
O ×4 at 0.9564 0.6829 0.1619; neighbours 1 As at 1.67 Å, 1 Zn at 1.93 Å
O ×4 at 0.8363 0.3909 0.1257; neighbours 1 As at 1.69 Å, 1 Li at 1.93 Å, 1 Zn at 1.94 Å
O ×4 at 0.8158 0.5646 0.5804; neighbours 1 As at 1.68 Å, 1 Li at 1.94 Å, 1 Zn at 1.97 Å
O ×4 at 0.7898 0.1770 0.6275; neighbours 1 As at 1.67 Å, 1 Li at 1.91 Å, 1 Zn at 1.95 Å
Volume 114.5 Å³ per formula unit, formation energy -385 kcal/mol

---

Li4Fe4TiV4O18
Space group Pmc2_1 (No. 26), 62 atoms in the conventional cell
Cell: a = 2.897 Å, b = 9.010 Å, c = 24.638 Å
Li ×2 at 0.5000 0.4235 0.9965; neighbours 5 O at 2.08–2.12 Å
Li ×2 at 0.5000 0.4238 0.1826; neighbours 4 O at 2.08–2.23 Å
Li ×2 at 0.5000 0.0401 0.5558; neighbours 6 O at 2.03–2.43 Å
Li ×2 at 0.5000 0.9261 0.3221; neighbours 5 O at 2.09–2.19 Å
Ti ×2 at 0.5000 0.7238 0.4001; neighbours 6 O at 1.88–2.06 Å, 2 Ti at 2.90 Å
V ×2 at 0.5000 0.2690 0.4889; neighbours 6 O at 1.74–2.08 Å
V ×2 at 0.5000 0.2417 0.0974; neighbours 6 O at 1.80–2.06 Å
V ×2 at 0.0000 0.4320 0.8088; neighbours 6 O at 1.81–1.99 Å
V ×2 at 0.0000 0.9259 0.6865; neighbours 6 O at 1.82–1.97 Å
Fe ×2 at 0.5000 0.2251 0.3032; neighbours 5 O at 1.90–2.01 Å
Fe ×2 at 0.0000 0.4000 0.5849; neighbours 6 O at 1.94–2.08 Å
Fe ×2 at 0.5000 0.7292 0.1944; neighbours 5 O at 1.88–1.98 Å
Fe ×2 at 0.0000 0.9260 0.9151; neighbours 6 O at 1.91–2.09 Å
O ×2 at 0.5000 0.2410 0.4192; neighbours 1 V at 1.74 Å, 2 Fe at 2.09 Å
O ×2 at 0.5000 0.2606 0.5733; neighbours 2 Fe at 1.94 Å, 1 Li at 2.03 Å, 1 V at 2.08 Å
O ×2 at 0.0000 0.3220 0.9455; neighbours 2 Ti at 1.88 Å, 2 Li at 2.12 Å
O ×2 at 0.0000 0.2751 0.1555; neighbours 3 V at 1.97–2.06 Å, 2 Li at 2.08 Å
O ×2 at 0.0000 0.3954 0.6642; neighbours 3 Fe at 1.95–1.98 Å, 2 Li at 2.23 Å
O ×2 at 0.5000 0.3681 0.7620; neighbours 1 Fe at 1.88 Å, 2 V at 1.94 Å
O ×2 at 0.0000 0.4117 0.5007; neighbours 2 V at 1.96 Å, 2 Li at 2.08 Å, 1 Fe at 2.08 Å
O ×2 at 0.0000 0.3743 0.2894; neighbours 1 V at 1.81 Å, 2 Fe at 2.01 Å
O ×2 at 0.5000 0.4600 0.8603; neighbours 1 Ti at 1.92 Å, 2 V at 1.94 Å
O ×2 at 0.5000 0.4370 0.0816; neighbours 1 V at 1.80 Å, 2 Fe at 2.06 Å, 1 Li at 2.10 Å
O ×2 at 0.0000 0.8236 0.5565; neighbours 2 V at 1.86 Å, 2 Li at 2.43 Å
O ×2 at 0.0000 0.7689 0.3428; neighbours 1 V at 1.99 Å, 2 Ti at 2.06 Å, 2 Li at 2.09 Å
O ×2 at 0.0000 0.8949 0.8339; neighbours 3 Fe at 1.96–2.02 Å, 2 Li at 2.19 Å
O ×2 at 0.5000 0.8690 0.7343; neighbours 1 Fe at 1.90 Å, 2 V at 1.94 Å
O ×2 at 0.0000 0.8801 0.9961; neighbours 2 V at 1.98 Å, 1 Fe at 2.04 Å, 2 Li at 2.19 Å
O ×2 at 0.0000 0.8775 0.2037; neighbours 1 V at 1.82 Å, 2 Fe at 1.98 Å
O ×2 at 0.5000 0.9530 0.6337; neighbours 3 V at 1.96 Å, 1 Li at 2.07 Å
O ×2 at 0.5000 0.9370 0.4110; neighbours 2 Fe at 1.91 Å, 1 Ti at 1.94 Å, 1 Li at 2.19 Å
Volume 321.5 Å³ per formula unit, formation energy -1594 kcal/mol

---

BaPb
Space group Cmcm (No. 63), 8 atoms in the conventional cell
Cell: a = 5.242 Å, b = 12.532 Å, c = 4.804 Å
Ba ×4 at 0.0000 0.1331 0.2500; neighbours 7 Pb at 3.61–3.73 Å, 10 Ba at 4.11–5.24 Å
Pb ×4 at 0.0000 0.4210 0.2500; neighbours 2 Pb at 3.11 Å, 7 Ba at 3.61–3.73 Å
Volume 78.9 Å³ per formula unit, formation energy -36 kcal/mol

---

Rb6NaU3Si4O20F
Space group Pnnm (No. 58), 70 atoms in the conventional cell
Cell: a = 11.100 Å, b = 13.392 Å, c = 7.872 Å
Rb ×8 at 0.3129 0.4429 0.2494; neighbours 7 O at 2.93–3.65 Å, 1 F at 2.96 Å
Rb ×4 at 0.5721 0.3021 0.5000; neighbours 1 F at 2.77 Å, 6 O at 2.80–2.93 Å
Na ×2 at 0.5000 0.0000 0.0000; neighbours 8 O at 2.31–2.74 Å
U ×4 at 0.6143 0.2731 0.0000; neighbours 6 O at 1.84–2.24 Å
U ×2 at 0.5000 0.0000 0.5000; neighbours 6 O at 1.84–2.23 Å
Si ×8 at 0.3601 0.1775 0.1961; neighbours 4 O at 1.61–1.66 Å
O ×4 at 0.3254 0.1419 0.0000; neighbours 2 Si at 1.66 Å, 1 Na at 2.71 Å, 3 Rb at 2.91–3.65 Å
O ×8 at 0.2409 0.2240 0.2828; neighbours 1 Si at 1.61 Å, 1 U at 2.21 Å, 2 Rb at 2.93–3.05 Å
O ×8 at 0.4626 0.2632 0.1862; neighbours 1 Si at 1.62 Å, 1 U at 2.24 Å, 2 Rb at 2.80–2.97 Å
O ×8 at 0.4021 0.0771 0.2910; neighbours 1 Si at 1.61 Å, 1 U at 2.23 Å, 1 Na at 2.74 Å, 1 Rb at 3.00 Å
O ×4 at 0.6294 0.1352 0.0000; neighbours 1 U at 1.85 Å, 1 Na at 2.31 Å, 2 Rb at 3.02 Å
O ×4 at 0.6036 0.4101 0.0000; neighbours 1 U at 1.84 Å, 2 Rb at 2.93 Å
O ×4 at 0.3793 0.9059 0.5000; neighbours 1 U at 1.84 Å, 3 Rb at 2.84–2.94 Å
F ×2 at 0.5000 0.5000 0.5000; neighbours 6 Rb at 2.77–2.96 Å
Volume 585.1 Å³ per formula unit, formation energy -2450 kcal/mol